Relaxed crystal structure (calculated, ±0.03 eV per atom)

### TlGaO3
Space group Pnma (No. 62), 20 atoms in the conventional cell
Cell: a = 5.366 Å, b = 7.701 Å, c = 5.248 Å
Tl ×4 at 0.4529 0.2500 0.5164; neighbours 8 O at 2.19–2.77 Å
Ga ×4 at 0.0000 0.5000 0.5000; neighbours 6 O at 1.97–2.03 Å
O ×4 at 0.9476 0.7500 0.6113; neighbours 2 Ga at 2.03 Å, 2 Tl at 2.19–2.25 Å
O ×8 at 0.7009 0.0604 0.6973; neighbours 2 Ga at 1.97 Å, 3 Tl at 2.19–2.77 Å
Volume 54.2 Å³ per formula unit, formation energy -7.65 eV per formula unit